Crystal structures (calculated, from a machine-learned potential, ±5 kJ/mol per atom)

GaN
Space group P1 (No. 1), 100 atoms in the conventional cell
Cell: a = 11.131 Å, b = 12.166 Å, c = 12.364 Å, α = 86.88 °, β = 89.12 °, γ = 76.14 °
Ga: neighbours 0 to 4 N at 1.83–2.17 Å, 0 to 2 Ga at 2.36–2.49 Å
N: neighbours 0 to 2 N at 1.10–1.47 Å, 0 to 4 Ga at 1.83–2.17 Å
Volume 32.5 Å³ per formula unit, formation energy 33 kJ/mol

---

Ba2LuB2ClO6
Space group P2_1/m (No. 11), 24 atoms in the conventional cell
Cell: a = 6.359 Å, b = 5.244 Å, c = 11.147 Å, β = 96.38 °
Ba ×2 at 0.3425 0.2500 0.5757; neighbours 5 O at 2.61–2.94 Å, 4 Cl at 3.14–3.34 Å
Ba ×2 at 0.0911 0.2500 0.2042; neighbours 8 O at 2.71–3.27 Å, 2 Cl at 3.50 Å
Lu ×2 at 0.3484 0.2500 0.9147; neighbours 7 O at 2.20–2.35 Å
B ×2 at 0.7894 0.2500 0.9288; neighbours 3 O at 1.35–1.38 Å
B ×2 at 0.3763 0.7500 0.7286; neighbours 3 O at 1.37 Å
Cl ×2 at 0.8507 0.2500 0.5872; neighbours 6 Ba at 3.14–3.50 Å
O ×4 at 0.2902 0.5253 0.7657; neighbours 1 B at 1.38 Å, 1 Lu at 2.20 Å, 2 Ba at 2.61–2.75 Å
O ×2 at 0.5237 0.7500 0.6476; neighbours 1 B at 1.37 Å, 4 Ba at 2.72–2.94 Å
O ×4 at 0.6719 0.4709 0.9350; neighbours 1 B at 1.38 Å, 2 Lu at 2.24–2.35 Å, 1 Ba at 2.71 Å
O ×2 at 0.9953 0.2500 0.9097; neighbours 1 B at 1.35 Å, 1 Lu at 2.24 Å, 3 Ba at 2.94–3.27 Å
Volume 184.7 Å³ per formula unit, formation energy -3812 kJ/mol